AgCrGS4 in Cm (No. 8): G = Ti, Zr and Hf (calculated, machine-learned potential, ±0.03 eV per atom)

| compound | a (Å) | b (Å) | c (Å) | β (°) | G–S distance (Å) | formation energy from the elements (eV per formula unit) |
| --- | --- | --- | --- | --- | --- | --- |
| AgCrTiS4 | 13.870 | 3.452 | 5.928 | 114.0 | 2.35 | -6.81 |
| AgCrZrS4 | 14.041 | 3.591 | 6.096 | 115.5 | 2.51 | -7.67 |
| AgCrHfS4 | 14.090 | 3.576 | 6.084 | 115.4 | 2.50 | -7.79 |